## Crystal structures (computed, ±1.2 kcal/mol per atom)

Na2Ca17Al12O36
Space group P2_1 (No. 4), 134 atoms in the conventional cell
Cell: a = 10.758 Å, b = 15.197 Å, c = 10.801 Å, β = 90.53 °
Na: neighbours 7 O at 2.28–2.98 Å
Ca: neighbours 5 to 8 O at 2.19–3.14 Å
Al: neighbours 4 O at 1.72–1.79 Å
O: neighbours 1 to 2 Al at 1.72–1.79 Å, 2 to 4 Ca at 2.19–3.14 Å, 0 to 1 Na at 2.28–2.98 Å
Volume 882.9 Å³ per formula unit, formation energy -5111 kcal/mol

GeS2
Space group Pc (No. 7), 36 atoms in the conventional cell
Cell: a = 6.788 Å, b = 22.401 Å, c = 6.788 Å, β = 119.28 °
Ge ×2; neighbours 4 S at 2.21–2.23 Å
Ge ×2; neighbours 4 S at 2.21–2.23 Å
Ge ×2; neighbours 4 S at 2.21 Å
Ge ×2; neighbours 4 S at 2.21 Å
Ge ×2; neighbours 4 S at 2.22 Å
Ge ×2; neighbours 4 S at 2.22 Å
S ×2; neighbours 2 Ge at 2.23 Å
S ×2; neighbours 2 Ge at 2.21 Å
S ×2; neighbours 2 Ge at 2.23 Å
S ×2; neighbours 2 Ge at 2.23 Å
S ×2; neighbours 2 Ge at 2.23 Å
S ×2; neighbours 2 Ge at 2.21 Å
S ×2; neighbours 2 Ge at 2.21 Å
S ×2; neighbours 2 Ge at 2.21 Å
S ×2; neighbours 2 Ge at 2.21 Å
S ×2; neighbours 2 Ge at 2.21 Å
S ×2; neighbours 2 Ge at 2.21 Å
S ×2; neighbours 2 Ge at 2.21 Å
Volume 75.0 Å³ per formula unit, formation energy -30 kcal/mol

NaMgMn4O8
Space group C2/m (No. 12), 28 atoms in the conventional cell
Cell: a = 10.438 Å, b = 5.849 Å, c = 6.041 Å, β = 124.00 °
Na ×2; neighbours 6 O at 2.19–2.28 Å
Mg ×2; neighbours 6 O at 2.11–2.16 Å
Mn ×2; neighbours 6 O at 2.14–2.20 Å
Mn ×4; neighbours 6 O at 1.91–1.93 Å
Mn ×2; neighbours 6 O at 1.95–2.18 Å
O ×4; neighbours 3 Mn at 1.93–2.20 Å, 1 Mg at 2.16 Å
O ×8; neighbours 3 Mn at 1.93–2.14 Å, 1 Mg at 2.11 Å, 1 Na at 2.28 Å
O ×4; neighbours 3 Mn at 1.91–2.18 Å, 1 Na at 2.19 Å
Volume 152.9 Å³ per formula unit, formation energy -682 kcal/mol

ZrNi2Zn
Space group Fm-3m (No. 225), 16 atoms in the conventional cell
Cell: a = 6.070 Å
Zr ×4; neighbours 8 Ni at 2.63 Å, 6 Zn at 3.03 Å, 12 Zr at 4.29 Å
Zn ×4; neighbours 8 Ni at 2.63 Å, 6 Zr at 3.03 Å
Ni ×8; neighbours 4 Zn at 2.63 Å, 4 Zr at 2.63 Å, 6 Ni at 3.03 Å
Volume 55.9 Å³ per formula unit, formation energy -40 kcal/mol